# Lowest-energy products of mixtures of solids, 0 K (computed)

Ag2S + 2 Na ⟶ 2 Ag + Na2S   -3.54 ± 0.17 eV
LaN + ScN: no products of lower energy found

2 LiCl + FeCl2 → Li2FeCl4   -1 ± 1.2 kcal/mol
PrCl3 + CrCl3: no products of lower energy found
2 HF + 2 Li → H2 + 2 LiF   -145 ± 7 kcal/mol
EuTe + Dy2Te3: no products of lower energy found
PF5 + IrF4: no products of lower energy found
4 UF6 + 3 Zr → 4 UF3 + 3 ZrF4   -680 ± 14 kcal/mol
In2Se3 + Ho2Se3: no products of lower energy found
Cs2Te + HfTe2: no products of lower energy found

3 ZrS2 + 2 Cd ⟶ 2 CdS + Zr3S4   -0.27 ± 0.4 eV
BeBr2 + HfBr4: no products of lower energy found
FeCl3 + CoCl2: no products of lower energy found
PtS + 5 Hg ⟶ PtHg4 + HgS   -0.43 ± 0.2 eV
AcI3 + CrI3: no products of lower energy found
SrTe + Be: no products of lower energy found
Yb2S3 + 3 Ba ⟶ 2 Yb + 3 BaS   -4.50 ± 0.3 eV
PdS + MnS: no products of lower energy found